## Relaxed crystal structure (calculated, ±0.05 eV per atom)

Mg2NiH4
Space group Imm2 (No. 44), 14 atoms in the conventional cell
Cell: a = 4.490 Å, b = 6.345 Å, c = 4.509 Å
Mg ×4 at 0.5000 0.2521 0.9929; neighbours 7 H at 1.98–2.26 Å
Ni ×2 at 0.5000 0.0000 0.4644; neighbours 4 H at 1.52–1.55 Å
H ×4 at 0.0000 0.7302 0.0541; neighbours 1 Ni at 1.52 Å, 3 Mg at 1.98–2.26 Å
H ×4 at 0.7578 0.0000 0.2369; neighbours 1 Ni at 1.55 Å, 4 Mg at 2.23–2.26 Å
Volume 64.2 Å³ per formula unit, formation energy −1.55 eV per formula unit